# Relaxed crystal structure (computed, from a machine-learned potential, ±0.7 kcal/mol per atom)

Li2MnP2O7
Space group Cmcm (No. 63), 48 atoms in the conventional cell
Cell: a = 12.467 Å, b = 7.379 Å, c = 5.731 Å
Li ×8 at 0.7077 0.5000 0.0000; neighbours 4 O at 1.87–1.94 Å
Mn ×4 at 0.5000 0.7487 0.7500; neighbours 5 O at 2.14–2.35 Å
P ×8 at 0.3852 0.8192 0.2500; neighbours 4 O at 1.49–1.66 Å
O ×4 at 0.5000 0.9327 0.2500; neighbours 2 P at 1.66 Å, 1 Mn at 2.35 Å
O ×16 at 0.3885 0.7055 0.0294; neighbours 1 P at 1.52 Å, 1 Li at 1.94 Å, 1 Mn at 2.14 Å
O ×8 at 0.1985 0.5365 0.7500; neighbours 1 P at 1.49 Å, 2 Li at 1.87 Å
Volume 131.8 Å³ per formula unit, formation energy -708 kcal/mol